# Crystal structure (calculated, ±0.03 eV/atom)

Li2Mn3F8
Space group C2/c (No. 15), 52 atoms in the conventional cell
Cell: a = 20.305 Å, b = 5.386 Å, c = 5.661 Å, β = 99.60 °
Li ×8; neighbours 4 F at 1.78–2.04 Å
Mn ×8; neighbours 6 F at 2.05–2.18 Å
Mn ×4; neighbours 6 F at 2.05–2.17 Å
F ×8; neighbours 1 Li at 1.78 Å, 2 Mn at 2.05–2.13 Å
F ×8; neighbours 2 Li at 1.89–2.04 Å, 2 Mn at 2.17 Å
F ×8; neighbours 3 Mn at 2.13–2.18 Å
F ×8; neighbours 1 Li at 1.86 Å, 2 Mn at 2.05–2.07 Å
Volume 152.6 Å³ per formula unit, formation energy -2.989 eV/atom